Relaxed crystal structure (calculated, ±3 kJ/mol per atom)

### TiSiGeS2O12
Space group P1 (No. 1), 102 atoms in the conventional cell
Cell: a = 8.274 Å, b = 8.275 Å, c = 21.568 Å, α = 89.80 °, β = 89.82 °, γ = 60.04 °
Ti: neighbours 6 O at 1.75–2.16 Å
Si: neighbours 4 O at 1.58–1.65 Å
Ge: neighbours 6 O at 1.71–2.23 Å
S: neighbours 4 O at 1.43–1.49 Å
O: neighbours 0 to 1 S at 1.43–1.49 Å, 0 to 1 Ti at 1.75–2.16 Å, 0 to 1 Si at 1.58–1.65 Å, 0 to 1 Ge at 1.71–2.23 Å
Volume 213.2 Å³ per formula unit, formation energy -3467 kJ/mol

* * *

Relaxed crystal structures (±0.05 eV/atom)

Cr2TiSe4
Space group Cm (No. 8), 14 atoms in the conventional cell
Cell: a = 13.255 Å, b = 3.567 Å, c = 6.284 Å, β = 116.27 °
Ti ×2 at 0.2437 0.0000 0.2086; neighbours 6 Se at 2.51–2.67 Å
Cr ×2 at 0.2566 0.5000 0.7862; neighbours 6 Se at 2.51–2.59 Å
Cr ×2 at 0.4993 0.0000 0.4995; neighbours 6 Se at 2.55–2.58 Å
Se ×2 at 0.3657 0.5000 0.5314; neighbours 3 Cr at 2.58 Å, 2 Ti at 2.65 Å
Se ×2 at 0.1355 0.0000 0.4796; neighbours 4 Cr at 2.58 Å, 1 Ti at 2.67 Å
Se ×2 at 0.3852 0.0000 0.0447; neighbours 3 Cr at 2.51–2.57 Å, 1 Ti at 2.51 Å
Se ×2 at 0.1140 0.5000 0.9499; neighbours 2 Ti at 2.51 Å, 2 Cr at 2.52–2.55 Å
Volume 133.2 Å³ per formula unit, formation energy -0.907 eV/atom

Sr2Cu2TbGaO7
Space group Ima2 (No. 46), 52 atoms in the conventional cell
Cell: a = 22.720 Å, b = 5.475 Å, c = 5.375 Å
Sr ×8 at 0.6508 0.0161 0.0014; neighbours 9 O at 2.45–3.12 Å
Tb ×4 at 0.0000 0.5000 0.4981; neighbours 8 O at 2.37–2.43 Å
Ga ×4 at 0.7500 0.9293 0.5408; neighbours 4 O at 1.83–1.89 Å
Cu ×8 at 0.5730 0.9992 0.4979; neighbours 5 O at 1.92–2.36 Å
O ×4 at 0.7500 0.6190 0.3893; neighbours 2 Ga at 1.88 Å, 2 Sr at 2.45 Å
O ×8 at 0.5650 0.7512 0.2465; neighbours 2 Cu at 1.92 Å, 2 Tb at 2.41–2.43 Å, 2 Sr at 2.76–2.80 Å
O ×8 at 0.5623 0.2478 0.7498; neighbours 2 Cu at 1.94 Å, 2 Tb at 2.37–2.40 Å, 2 Sr at 2.73 Å
O ×8 at 0.6761 0.4558 0.9752; neighbours 1 Ga at 1.83 Å, 1 Cu at 2.36 Å, 4 Sr at 2.48–3.12 Å
Volume 167.2 Å³ per formula unit, formation energy -2.451 eV/atom

Mg3Ga2N4
Space group Pnna (No. 52), 36 atoms in the conventional cell
Cell: a = 5.272 Å, b = 10.221 Å, c = 8.200 Å
Mg ×8 at 0.1624 0.1727 0.3924; neighbours 4 N at 2.01–2.37 Å
Mg ×4 at 0.2500 0.5000 0.4439; neighbours 4 N at 2.09–2.40 Å
Ga ×4 at 0.2500 0.5000 0.7903; neighbours 4 N at 1.91–2.03 Å
Ga ×4 at 0.2083 0.2500 0.7500; neighbours 4 N at 1.88–2.06 Å
N ×8 at 0.4672 0.3787 0.6522; neighbours 2 Ga at 2.03–2.06 Å, 4 Mg at 2.09–2.40 Å
N ×8 at 0.0341 0.3701 0.8829; neighbours 2 Ga at 1.88–1.91 Å, 2 Mg at 2.01 Å
Volume 110.5 Å³ per formula unit, formation energy -0.574 eV/atom

Y2HfS5
Space group Pnma (No. 62), 32 atoms in the conventional cell
Cell: a = 11.429 Å, b = 7.691 Å, c = 7.198 Å
Y ×8 at 0.3217 0.0023 0.4755; neighbours 8 S at 2.79–2.95 Å
Hf ×4 at 0.4940 0.7500 0.9250; neighbours 7 S at 2.50–2.68 Å
S ×4 at 0.7082 0.7500 0.8116; neighbours 1 Hf at 2.58 Å, 4 Y at 2.79–2.83 Å
S ×4 at 0.4966 0.7500 0.5522; neighbours 1 Hf at 2.68 Å, 4 Y at 2.83 Å
S ×4 at 0.8185 0.7500 0.3328; neighbours 1 Hf at 2.66 Å, 4 Y at 2.85–2.95 Å
S ×8 at 0.0928 0.9629 0.3373; neighbours 2 Hf at 2.50–2.62 Å, 2 Y at 2.79–2.82 Å
Volume 158.2 Å³ per formula unit, formation energy -2.210 eV/atom